## DyE2Si2 (I4/mmm), E = Co, Rh and Ir (calculated, ±0.05 eV/atom)

| compound | a (Å) | c (Å) | volume per formula unit (Å³) | formation energy (eV/atom) |
| --- | --- | --- | --- | --- |
| DyCo2Si2 | 3.867 | 9.725 | 72.7 | -0.816 |
| DyRh2Si2 | 4.025 | 9.878 | 80.0 | -1.134 |
| DyIr2Si2 | 4.045 | 9.865 | 80.7 | -1.083 |

---

## QAgSn2 (P4/mmm), Q = Gd, Tb, Dy, Ho and Er (±1.2 kcal/mol per atom)

compound  a (Å)  c (Å)  formation energy (kcal/mol)
GdAgSn2   4.583  4.371  -49
TbAgSn2   4.572  4.343  -49
DyAgSn2   4.564  4.336  -48
HoAgSn2   4.556  4.326  -48
ErAgSn2   4.548  4.313  -47